Relaxed crystal structures (computed, from a machine-learned potential, ±0.05 eV/atom)

### FeSnO6
Space group Fm-3m (No. 225), 32 atoms in the conventional cell
Cell: a = 7.635 Å
Fe ×4 at 0.5000 0.0000 0.5000; neighbours 6 O at 1.80 Å
Sn ×4 at 0.5000 0.0000 0.0000; neighbours 6 O at 2.02 Å
O ×24 at 0.5000 0.0000 0.2643; neighbours 1 Fe at 1.80 Å, 1 Sn at 2.02 Å
Volume 111.3 Å³ per formula unit, formation energy -0.384 eV/atom

---

### Ba6MgIrNb2Cl2O12
Space group C2/m (No. 12), 48 atoms in the conventional cell
Cell: a = 10.263 Å, b = 5.915 Å, c = 14.890 Å, β = 90.06 °
Ba ×4 at 0.1692 0.5000 0.3638; neighbours 3 O at 2.52 Å, 4 Cl at 3.25–3.54 Å
Ba ×4 at 0.1654 0.5000 0.7924; neighbours 9 O at 2.59–3.05 Å, 1 Cl at 3.13 Å
Ba ×4 at 0.3328 0.0000 0.9280; neighbours 12 O at 2.95–3.10 Å
Mg ×2 at 0.5000 0.5000 0.5000
Nb ×4 at 0.4993 0.5000 0.8137; neighbours 6 O at 1.86–2.21 Å, 1 Ir at 2.77 Å
Ir ×2 at 0.0000 0.0000 0.0000; neighbours 6 O at 2.00–2.03 Å, 2 Nb at 2.77 Å
Cl ×4 at 0.3332 0.0000 0.4181; neighbours 5 Ba at 3.13–3.54 Å
O ×8 at 0.0768 0.7692 0.9176; neighbours 1 Ir at 2.00 Å, 1 Nb at 2.21 Å, 4 Ba at 2.62–2.97 Å
O ×8 at 0.4219 0.2552 0.7567; neighbours 1 Nb at 1.86 Å, 4 Ba at 2.52–3.10 Å
O ×4 at 0.1662 0.0000 0.7631; neighbours 1 Nb at 1.87 Å, 4 Ba at 2.54–2.99 Å
O ×4 at 0.1528 0.0000 0.0865; neighbours 1 Ir at 2.03 Å, 1 Nb at 2.16 Å, 4 Ba at 2.59–3.00 Å
Volume 452.0 Å³ per formula unit, formation energy -2.688 eV/atom

---

### Na3Si17
Space group Fd-3m (No. 227), 160 atoms in the conventional cell, origin choice 2
Cell: a = 14.681 Å
Na ×8 at 0.6250 0.6250 0.6250
Na ×16 at 0.5000 0.7500 0.2500; neighbours 20 Si at 3.18–3.37 Å
Si ×8 at 0.8750 0.8750 0.8750; neighbours 4 Si at 2.36 Å, 4 Na at 3.18 Å
Si ×32 at 0.2821 0.9679 0.4679; neighbours 4 Si at 2.36 Å, 3 Na at 3.27 Å
Si ×96 at 0.1288 0.9325 0.4325; neighbours 4 Si at 2.35–2.39 Å, 2 Na at 3.37 Å
Volume 395.5 Å³ per formula unit, formation energy 0.021 eV/atom